Crystal structures (computed, ±0.05 eV/atom)

PbNd2Se4
Space group I-42d (No. 122), 28 atoms in the conventional cell
Cell: a = 8.905 Å, c = 8.887 Å
Nd ×8 at 0.6334 0.7500 0.6250; neighbours 8 Se at 2.95–3.19 Å
Pb ×4 at 0.5000 0.0000 0.2500; neighbours 8 Se at 3.04–3.21 Å
Se ×16 at 0.4246 0.1727 0.9420; neighbours 4 Nd at 2.95–3.19 Å, 2 Pb at 3.04–3.21 Å
Volume 176.2 Å³ per formula unit, formation energy -1.708 eV/atom

---

CaLa3Si8
Space group P-4m2 (No. 115), 12 atoms in the conventional cell
Cell: a = 4.334 Å, c = 13.535 Å
Ca ×1 at 0.0000 0.0000 0.0000; neighbours 12 Si at 3.10–3.27 Å, 4 La at 3.99 Å, 4 Ca at 4.33 Å
La ×1 at 0.5000 0.5000 0.5000; neighbours 12 Si at 3.12–3.28 Å, 8 La at 4.05–4.33 Å
La ×2 at 0.0000 0.5000 0.7524; neighbours 12 Si at 3.09–3.28 Å, 2 Ca at 3.99 Å, 6 La at 4.05–4.33 Å
Si ×2 at 0.5000 0.5000 0.9149; neighbours 3 Si at 2.30–2.41 Å, 2 La at 3.09 Å, 4 Ca at 3.27 Å
Si ×2 at 0.0000 0.0000 0.4140; neighbours 3 Si at 2.33–2.42 Å, 6 La at 3.13–3.28 Å
Si ×2 at 0.5000 0.0000 0.8367; neighbours 3 Si at 2.31–2.41 Å, 2 Ca at 3.10 Å, 4 La at 3.27 Å
Si ×2 at 0.0000 0.5000 0.3344; neighbours 3 Si at 2.31–2.42 Å, 6 La at 3.12–3.28 Å
Volume 254.2 Å³ per formula unit, formation energy -0.592 eV/atom

---

MgAuGa
Space group P-62m (No. 189), 9 atoms in the conventional cell
Cell: a = 7.347 Å, c = 3.327 Å
Mg ×3 at 0.3824 0.3824 0.0000; neighbours 5 Au at 2.81–2.83 Å, 6 Ga at 2.97–3.02 Å, 2 Mg at 3.33 Å
Ga ×3 at 0.7168 0.7168 0.5000; neighbours 4 Au at 2.65 Å, 6 Mg at 2.97–3.02 Å
Au ×1 at 0.0000 0.0000 0.0000; neighbours 6 Ga at 2.66 Å, 3 Mg at 2.81 Å, 2 Au at 3.33 Å
Au ×2 at 0.6667 0.3333 0.5000; neighbours 3 Ga at 2.65 Å, 6 Mg at 2.83 Å, 2 Au at 3.33 Å
Volume 51.8 Å³ per formula unit, formation energy -0.429 eV/atom